## Crystal structure (computed, ±0.03 eV per atom)

LiMn2P2O8
Space group P-1 (No. 2), 26 atoms in the conventional cell
Cell: a = 4.755 Å, b = 5.983 Å, c = 10.024 Å, α = 89.61 °, β = 88.67 °, γ = 89.74 °
Li ×1 at 0.0000 0.0000 0.0000; neighbours 6 O at 2.03–2.36 Å
Li ×1 at 0.5000 0.5000 0.5000; neighbours 6 O at 2.06–2.22 Å
Mn ×2 at 0.9517 0.2449 0.7136; neighbours 6 O at 1.88–2.22 Å
Mn ×2 at 0.5377 0.2521 0.2219; neighbours 6 O at 2.10–2.27 Å
P ×2 at 0.6039 0.7529 0.1063; neighbours 4 O at 1.51–1.56 Å
P ×2 at 0.9301 0.7480 0.5890; neighbours 4 O at 1.50–1.57 Å
O ×2 at 0.8248 0.7504 0.4438; neighbours 1 P at 1.55 Å, 1 Mn at 1.88 Å, 1 Li at 2.22 Å
O ×2 at 0.6767 0.7515 0.9590; neighbours 1 P at 1.51 Å, 1 Mn at 2.10 Å, 1 Li at 2.19 Å
O ×2 at 0.2823 0.7632 0.1300; neighbours 1 P at 1.54 Å, 1 Mn at 1.90 Å, 1 Li at 2.36 Å
O ×2 at 0.2448 0.7337 0.5937; neighbours 1 P at 1.50 Å, 1 Li at 2.06 Å, 1 Mn at 2.14 Å
O ×2 at 0.8001 0.9473 0.6662; neighbours 1 P at 1.54 Å, 2 Mn at 1.99–2.27 Å
O ×2 at 0.7382 0.5596 0.1846; neighbours 1 P at 1.54 Å, 2 Mn at 2.10–2.16 Å
O ×2 at 0.7537 0.9590 0.1667; neighbours 1 P at 1.56 Å, 1 Li at 2.03 Å, 2 Mn at 2.10–2.22 Å
O ×2 at 0.7784 0.5432 0.6564; neighbours 1 P at 1.57 Å, 2 Mn at 2.05–2.27 Å, 1 Li at 2.09 Å
Volume 142.5 Å³ per formula unit, formation energy −32.14 eV per formula unit